## Relaxed crystal structures (calculated, machine-learned potential, ±0.05 eV per atom)

### RbDy2Ag3Te5
Space group Cmcm (No. 63), 44 atoms in the conventional cell
Cell: a = 4.506 Å, b = 15.961 Å, c = 18.175 Å
Rb ×4 at 0.0000 0.4427 0.7500
Dy ×8 at 0.0000 0.3096 0.4051
Ag ×4 at 0.0000 0.1644 0.7500
Ag ×8 at 0.5000 0.4152 0.9692
Te ×8 at 0.5000 0.4389 0.3775
Te ×8 at 0.5000 0.1766 0.4269
Te ×4 at 0.5000 0.2629 0.7500
Volume 326.8 Å³ per formula unit, formation energy -11.50 eV per formula unit

### AgDy5S8
Space group I-4 (No. 82), 28 atoms in the conventional cell
Cell: a = 8.263 Å, c = 8.289 Å
Dy ×8 at 0.1350 0.2474 0.3825
Dy ×2 at 0.0000 0.0000 0.0000
Ag ×2 at 0.5000 0.0000 0.2500
S ×8 at 0.1788 0.9310 0.3015
S ×8 at 0.3140 0.9267 0.9316
Volume 283.0 Å³ per formula unit, formation energy -29.83 eV per formula unit

### DyAgSb2
Space group P4/nmm (No. 129), 8 atoms in the conventional cell, origin choice 2
Cell: a = 4.260 Å, c = 10.371 Å
Dy ×2 at 0.7500 0.7500 0.2651
Ag ×2 at 0.2500 0.7500 0.0000
Sb ×2 at 0.2500 0.7500 0.5000
Sb ×2 at 0.7500 0.7500 0.8166
Volume 94.1 Å³ per formula unit, formation energy -3.03 eV per formula unit

### AgDySe2
Space group I4_1md (No. 109), 16 atoms in the conventional cell
Cell: a = 5.631 Å, c = 12.179 Å
Dy ×4 at 0.5000 0.0000 0.7472
Ag ×4 at 0.0000 0.5000 0.7157
Se ×4 at 0.5000 0.0000 0.5149
Se ×4 at 0.5000 0.0000 0.9826
Volume 96.5 Å³ per formula unit, formation energy -5.62 eV per formula unit

### AgDySe2
Space group P2_12_12_1 (No. 19), 16 atoms in the conventional cell
Cell: a = 4.229 Å, b = 6.734 Å, c = 13.684 Å
Dy ×4 at 0.2745 0.2041 0.1285
Ag ×4 at 0.4994 0.2046 0.3748
Se ×4 at 0.7743 0.4077 0.2267
Se ×4 at 0.7687 0.0093 0.0257
Volume 97.4 Å³ per formula unit, formation energy -5.71 eV per formula unit

### DyAgSi
Space group P-6m2 (No. 187), 3 atoms in the conventional cell
Cell: a = 4.376 Å, c = 3.585 Å
Dy ×1 at 0.0000 0.0000 0.5000
Si ×1 at 0.6667 0.3333 0.0000
Ag ×1 at 0.3333 0.6667 0.0000
Volume 59.5 Å³ per formula unit, formation energy -1.54 eV per formula unit

### DyAg2Si2
Space group I4/mmm (No. 139), 10 atoms in the conventional cell
Cell: a = 4.109 Å, c = 10.673 Å
Dy ×2 at 0.5000 0.5000 0.5000
Si ×4 at 0.0000 0.0000 0.3933
Ag ×4 at 0.0000 0.5000 0.2500
Volume 90.1 Å³ per formula unit, formation energy -1.94 eV per formula unit

### DyAgSi
Space group P-62m (No. 189), 9 atoms in the conventional cell
Cell: a = 6.987 Å, c = 4.163 Å
Dy ×3 at 0.4182 0.4182 0.5000
Si ×2 at 0.6667 0.3333 0.0000
Si ×1 at 0.0000 0.0000 0.5000
Ag ×3 at 0.7513 0.7513 0.0000
Volume 58.7 Å³ per formula unit, formation energy -1.84 eV per formula unit

---

## Relaxed crystal structures (±1.2 kcal/mol per atom)

### DyAgSn2
Space group P4/mmm (No. 123), 4 atoms in the conventional cell
Cell: a = 4.564 Å, c = 4.336 Å
Dy ×1; neighbours 8 Sn at 3.15 Å, 4 Ag at 3.23 Å, 6 Dy at 4.34–4.56 Å
Ag ×1; neighbours 8 Sn at 3.15 Å, 4 Dy at 3.23 Å
Sn ×2; neighbours 4 Ag at 3.15 Å, 4 Dy at 3.15 Å, 4 Sn at 3.23 Å
Volume 90.3 Å³ per formula unit, formation energy -48 kcal/mol

### Dy3Ag4Sn4
Space group Immm (No. 71), 22 atoms in the conventional cell
Cell: a = 4.511 Å, b = 7.278 Å, c = 15.047 Å
Dy ×2; neighbours 6 Sn at 3.16–3.23 Å, 8 Ag at 3.72 Å, 6 Dy at 4.12–4.51 Å
Dy ×4; neighbours 6 Ag at 3.22–3.33 Å, 8 Sn at 3.26–3.86 Å, 5 Dy at 3.87–4.51 Å
Ag ×8; neighbours 4 Sn at 2.70–2.79 Å, 3 Ag at 2.87–3.35 Å, 5 Dy at 3.22–3.72 Å
Sn ×4; neighbours 6 Ag at 2.75–2.79 Å, 5 Dy at 3.23–3.86 Å
Sn ×4; neighbours 2 Ag at 2.70 Å, 1 Sn at 2.84 Å, 6 Dy at 3.16–3.29 Å
Volume 247.0 Å³ per formula unit, formation energy -148 kcal/mol